Crystal structures (computed, from a machine-learned potential, ±0.7 kcal/mol per atom)

Sr5Ca3MnFe7O24
Space group Cm (No. 8), 80 atoms in the conventional cell
Cell: a = 10.732 Å, b = 10.733 Å, c = 7.583 Å, β = 90.00 °
Sr ×4 at 0.5000 0.2496 0.2504; neighbours 12 O at 2.68–2.72 Å
Sr ×2 at 0.2504 0.0000 0.2505; neighbours 12 O at 2.67–2.71 Å
Sr ×2 at 0.7496 0.0000 0.2504; neighbours 12 O at 2.69–2.72 Å
Sr ×2 at 0.7496 0.0000 0.7496; neighbours 12 O at 2.67–2.71 Å
Ca ×4 at 0.5000 0.2485 0.7486; neighbours 12 O at 2.63–2.70 Å
Ca ×2 at 0.2514 0.0000 0.7486; neighbours 12 O at 2.63–2.68 Å
Mn ×2 at 0.4994 0.0000 0.5019; neighbours 6 O at 1.88–1.91 Å
Fe ×4 at 0.2500 0.7508 0.9976; neighbours 6 O at 1.86–1.90 Å
Fe ×2 at 0.4994 0.0000 0.9979; neighbours 6 O at 1.88–1.92 Å
Fe ×4 at 0.2500 0.7506 0.5019; neighbours 6 O at 1.90–1.93 Å
Fe ×2 at 0.0007 0.0000 0.9978; neighbours 6 O at 1.88–1.92 Å
Fe ×2 at 0.0008 0.0000 0.5025; neighbours 6 O at 1.87–1.91 Å
O ×4 at 0.1257 0.8752 0.9947; neighbours 2 Fe at 1.89 Å, 2 Ca at 2.66 Å, 2 Sr at 2.71 Å
O ×4 at 0.3736 0.1256 0.9947; neighbours 2 Fe at 1.88–1.91 Å, 2 Ca at 2.65 Å, 2 Sr at 2.71 Å
O ×4 at 0.1244 0.8765 0.5056; neighbours 2 Fe at 1.88–1.91 Å, 2 Ca at 2.65 Å, 2 Sr at 2.71 Å
O ×4 at 0.3749 0.1242 0.5062; neighbours 1 Mn at 1.89 Å, 1 Fe at 1.90 Å, 2 Ca at 2.63 Å, 2 Sr at 2.71 Å
O ×4 at 0.3760 0.6265 0.9963; neighbours 2 Fe at 1.90 Å, 1 Ca at 2.66 Å, 3 Sr at 2.68–2.72 Å
O ×4 at 0.6247 0.8727 0.9962; neighbours 2 Fe at 1.89–1.92 Å, 1 Ca at 2.65 Å, 3 Sr at 2.68–2.72 Å
O ×4 at 0.3773 0.6252 0.5038; neighbours 2 Fe at 1.89–1.92 Å, 1 Ca at 2.65 Å, 3 Sr at 2.68–2.72 Å
O ×4 at 0.6232 0.8739 0.5042; neighbours 1 Mn at 1.90 Å, 1 Fe at 1.91 Å, 1 Ca at 2.63 Å, 3 Sr at 2.67–2.72 Å
O ×4 at 0.2500 0.7506 0.2480; neighbours 2 Fe at 1.90–1.93 Å, 4 Sr at 2.68 Å
O ×2 at 0.4993 0.0000 0.2507; neighbours 1 Mn at 1.91 Å, 1 Fe at 1.92 Å, 4 Sr at 2.67 Å
O ×4 at 0.2499 0.7520 0.7520; neighbours 2 Fe at 1.86–1.90 Å, 3 Ca at 2.66–2.68 Å, 1 Sr at 2.71 Å
O ×2 at 0.4977 0.0000 0.7496; neighbours 1 Mn at 1.88 Å, 1 Fe at 1.88 Å, 3 Ca at 2.64–2.67 Å, 1 Sr at 2.70 Å
O ×2 at 0.0007 0.0000 0.2506; neighbours 2 Fe at 1.91 Å, 4 Sr at 2.68 Å
O ×2 at 0.0020 0.0000 0.7496; neighbours 2 Fe at 1.87 Å, 3 Ca at 2.68–2.70 Å, 1 Sr at 2.71 Å
Volume 436.7 Å³ per formula unit, formation energy -2088 kcal/mol

Sr3Ca5Mn4Fe4O20
Space group P1 (No. 1), 144 atoms in the conventional cell
Cell: a = 10.843 Å, b = 10.975 Å, c = 17.205 Å, α = 108.58 °, β = 108.33 °, γ = 90.02 °
Sr: neighbours 9 O at 2.41–3.10 Å
Ca: neighbours 8 to 9 O at 2.29–3.12 Å
Mn: neighbours 4 O at 1.82–2.02 Å
Fe: neighbours 6 O at 1.92–2.22 Å
O: neighbours 0 to 2 Fe at 1.92–2.22 Å, 0 to 4 Ca at 2.29–3.12 Å, 0 to 4 Sr at 2.41–3.10 Å, 0 to 2 Mn at 1.82–2.02 Å
Volume 457.7 Å³ per formula unit, formation energy -2060 kcal/mol

Sr4Ca4Mn5Fe3O20
Space group P1 (No. 1), 144 atoms in the conventional cell
Cell: a = 10.824 Å, b = 10.928 Å, c = 17.363 Å, α = 108.24 °, β = 108.06 °, γ = 90.08 °
Sr: neighbours 9 O at 2.40–3.08 Å
Ca: neighbours 8 to 9 O at 2.28–3.15 Å
Mn: neighbours 4 to 6 O at 1.82–2.33 Å
Fe: neighbours 6 O at 1.91–2.45 Å
O: neighbours 0 to 2 Mn at 1.82–2.33 Å, 0 to 4 Ca at 2.28–3.15 Å, 0 to 4 Sr at 2.40–3.08 Å, 0 to 2 Fe at 1.91–2.45 Å
Volume 460.9 Å³ per formula unit, formation energy -2083 kcal/mol

Sr5Ca3Mn6Fe2O24
Space group Pm (No. 6), 40 atoms in the conventional cell
Cell: a = 7.548 Å, b = 7.519 Å, c = 7.587 Å, β = 90.29 °
Sr ×1 at 0.2442 0.5000 0.7490; neighbours 12 O at 2.50–2.97 Å
Sr ×1 at 0.2521 0.0000 0.7554; neighbours 12 O at 2.45–2.90 Å
Sr ×1 at 0.2457 0.5000 0.2472; neighbours 12 O at 2.46–2.96 Å
Sr ×1 at 0.2529 0.0000 0.2567; neighbours 12 O at 2.50–3.03 Å
Sr ×1 at 0.7489 0.5000 0.2409; neighbours 12 O at 2.46–3.01 Å
Ca ×1 at 0.7405 0.5000 0.7418; neighbours 12 O at 2.42–2.91 Å
Ca ×1 at 0.7578 0.0000 0.7542; neighbours 12 O at 2.38–2.90 Å
Ca ×1 at 0.7569 0.0000 0.2628; neighbours 12 O at 2.43–3.03 Å
Mn ×2 at 0.5036 0.2487 0.0001; neighbours 6 O at 1.88–1.93 Å
Mn ×2 at 0.9975 0.2491 0.5023; neighbours 6 O at 1.88–1.92 Å
Mn ×2 at 0.5022 0.2491 0.5027; neighbours 6 O at 1.87–1.95 Å
Fe ×2 at 0.9970 0.2493 0.9997; neighbours 6 O at 1.89–1.93 Å
O ×2 at 0.0117 0.2380 0.7495; neighbours 1 Mn at 1.88 Å, 1 Fe at 1.90 Å, 2 Sr at 2.55–2.64 Å, 2 Ca at 2.62–2.84 Å
O ×2 at 0.4885 0.2758 0.7477; neighbours 2 Mn at 1.87–1.93 Å, 2 Sr at 2.50–2.74 Å, 2 Ca at 2.54–2.90 Å
O ×2 at 0.9804 0.2535 0.2518; neighbours 1 Mn at 1.90 Å, 1 Fe at 1.92 Å, 1 Ca at 2.55 Å, 3 Sr at 2.55–2.80 Å
O ×2 at 0.5247 0.2225 0.2480; neighbours 2 Mn at 1.90–1.95 Å, 1 Ca at 2.43 Å, 3 Sr at 2.65–2.96 Å
O ×2 at 0.2515 0.2281 0.0127; neighbours 1 Mn at 1.91 Å, 1 Fe at 1.93 Å, 4 Sr at 2.52–2.86 Å
O ×2 at 0.7489 0.2786 0.9740; neighbours 1 Mn at 1.88 Å, 1 Fe at 1.89 Å, 3 Ca at 2.42–3.03 Å, 1 Sr at 2.62 Å
O ×2 at 0.2501 0.2735 0.4851; neighbours 2 Mn at 1.92 Å, 4 Sr at 2.48–2.90 Å
O ×2 at 0.7495 0.2158 0.5202; neighbours 2 Mn at 1.89 Å, 3 Ca at 2.41–2.72 Å, 1 Sr at 3.01 Å
O ×1 at 0.0180 0.5000 0.9950; neighbours 2 Fe at 1.89 Å, 3 Sr at 2.54–2.76 Å, 1 Ca at 2.83 Å
O ×1 at 0.9672 0.0000 0.0089; neighbours 2 Fe at 1.89 Å, 2 Ca at 2.49 Å, 2 Sr at 2.85–2.89 Å
O ×1 at 0.4788 0.5000 0.0217; neighbours 2 Mn at 1.91 Å, 3 Sr at 2.46–2.72 Å, 1 Ca at 2.91 Å
O ×1 at 0.5312 0.0000 0.9704; neighbours 2 Mn at 1.89 Å, 2 Ca at 2.38–2.79 Å, 2 Sr at 2.66–3.03 Å
O ×1 at 0.9668 0.5000 0.5149; neighbours 2 Mn at 1.90 Å, 1 Ca at 2.43 Å, 3 Sr at 2.64–2.93 Å
O ×1 at 0.0225 0.0000 0.4916; neighbours 2 Mn at 1.88 Å, 2 Sr at 2.50–2.64 Å, 2 Ca at 2.65–2.83 Å
O ×1 at 0.5295 0.5000 0.4805; neighbours 2 Mn at 1.91 Å, 3 Sr at 2.46–2.97 Å, 1 Ca at 2.54 Å
O ×1 at 0.4756 0.0000 0.5215; neighbours 2 Mn at 1.89 Å, 2 Sr at 2.45–2.61 Å, 2 Ca at 2.76–2.90 Å
Volume 430.6 Å³ per formula unit, formation energy -2250 kcal/mol